## Relaxed crystal structures (computed, ±0.03 eV/atom)

Li6Cr2O7
Space group C2/c (No. 15), 60 atoms in the conventional cell
Cell: a = 9.722 Å, b = 5.624 Å, c = 9.440 Å, β = 101.20 °
Li ×8 at 0.5713 0.0974 0.6161; neighbours 5 O at 1.92–2.08 Å
Li ×8 at 0.5667 0.6463 0.6018; neighbours 5 O at 1.98–2.04 Å
Li ×8 at 0.2030 0.8743 0.8819; neighbours 5 O at 1.93–2.06 Å
Cr ×8 at 0.6864 0.8815 0.8711; neighbours 6 O at 1.79–2.00 Å
O ×8 at 0.6240 0.1131 0.9720; neighbours 1 Cr at 1.79 Å, 5 Li at 1.92–1.98 Å
O ×8 at 0.1370 0.8639 0.5061; neighbours 2 Cr at 1.88–2.00 Å, 4 Li at 2.00–2.06 Å
O ×8 at 0.2455 0.1215 0.7508; neighbours 4 Li at 1.96–2.02 Å, 2 Cr at 1.97–2.00 Å
O ×4 at 0.5000 0.8514 0.7500; neighbours 2 Cr at 1.95 Å, 4 Li at 2.02–2.08 Å
Volume 126.6 Å³ per formula unit, formation energy -2.171 eV/atom

PdPb2O6
Space group C2/m (No. 12), 72 atoms in the conventional cell
Cell: a = 16.001 Å, b = 11.503 Å, c = 5.954 Å, β = 100.19 °
Pd ×4 at 0.7500 0.7500 0.0000; neighbours 4 O at 1.98–2.02 Å
Pd ×2 at 0.0000 0.5000 0.5000; neighbours 4 O at 2.05 Å
Pd ×2 at 0.0000 0.0000 0.5000; neighbours 4 O at 2.02 Å
Pb ×4 at 0.9045 0.0000 0.9987; neighbours 6 O at 2.31–2.79 Å
Pb ×8 at 0.3222 0.6450 0.5035; neighbours 6 O at 2.04–2.38 Å
Pb ×4 at 0.8285 0.5000 0.0597; neighbours 6 O at 2.31–2.79 Å
O ×4 at 0.8031 0.0000 0.2674; neighbours 4 Pb at 2.17–2.60 Å
O ×4 at 0.7805 0.0000 0.7327; neighbours 4 Pb at 2.31–2.33 Å
O ×8 at 0.9301 0.6931 0.1990; neighbours 2 O at 1.42–1.48 Å, 1 Pb at 2.79 Å
O ×8 at 0.7111 0.7876 0.2894; neighbours 1 Pd at 1.98 Å, 2 Pb at 2.14–2.17 Å
O ×8 at 0.0940 0.3840 0.6245; neighbours 1 O at 1.48 Å, 1 Pd at 2.05 Å, 1 Pb at 2.46 Å
O ×8 at 0.0574 0.8823 0.3256; neighbours 1 Pd at 2.02 Å, 2 Pb at 2.04–2.52 Å
O ×8 at 0.1315 0.7837 0.8300; neighbours 1 O at 1.42 Å, 1 Pd at 2.02 Å, 2 Pb at 2.38–2.79 Å
Volume 134.8 Å³ per formula unit, formation energy -0.475 eV/atom

Cs4Hf3Se14
Space group C2/c (No. 15), 84 atoms in the conventional cell
Cell: a = 22.512 Å, b = 8.820 Å, c = 14.191 Å, β = 111.70 °
Cs ×8 at 0.7966 0.1765 0.3915; neighbours 10 Se at 3.49–3.96 Å
Cs ×8 at 0.5623 0.2430 0.1532; neighbours 11 Se at 3.56–4.71 Å
Hf ×8 at 0.8320 0.2464 0.0863; neighbours 7 Se at 2.54–2.83 Å
Hf ×4 at 0.5000 0.7386 0.2500; neighbours 8 Se at 2.68–2.79 Å
Se ×8 at 0.9598 0.1524 0.3988; neighbours 1 Se at 2.39 Å, 1 Hf at 2.70 Å, 3 Cs at 3.61–3.68 Å
Se ×8 at 0.9353 0.4105 0.0790; neighbours 1 Se at 2.38 Å, 2 Hf at 2.77 Å, 2 Cs at 3.58–3.96 Å
Se ×8 at 0.9186 0.0157 0.1305; neighbours 1 Se at 2.37 Å, 2 Hf at 2.73–2.79 Å, 4 Cs at 3.80–4.71 Å
Se ×8 at 0.8994 0.3470 0.2867; neighbours 1 Se at 2.39 Å, 2 Hf at 2.68–2.83 Å, 2 Cs at 3.52–3.62 Å
Se ×8 at 0.7183 0.2825 0.1053; neighbours 2 Hf at 2.54–2.69 Å, 3 Cs at 3.49–3.90 Å
Se ×8 at 0.6757 0.4818 0.3343; neighbours 1 Se at 2.37 Å, 1 Hf at 2.63 Å, 4 Cs at 3.56–3.96 Å
Se ×8 at 0.6483 0.0495 0.3964; neighbours 1 Se at 2.38 Å, 1 Hf at 2.71 Å, 3 Cs at 3.55–3.70 Å
Volume 654.5 Å³ per formula unit, formation energy -1.207 eV/atom

---

## Relaxed crystal structure (±0.05 eV/atom)

Cd3MnN3
Space group P6_3/mmc (No. 194), 14 atoms in the conventional cell
Cell: a = 7.107 Å, c = 4.694 Å
Mn ×2 at 0.6667 0.3333 0.7500; neighbours 3 N at 1.78 Å
Cd ×6 at 0.8146 0.6292 0.2500; neighbours 4 N at 2.30–2.35 Å
N ×6 at 0.8115 0.6230 0.7500; neighbours 1 Mn at 1.78 Å, 4 Cd at 2.30–2.35 Å
Volume 102.7 Å³ per formula unit, formation energy 0.327 eV/atom